Ternary sulfides from Bi2S3 and sulfides of the alkali metals (computed, from a machine-learned potential, ±20 kJ/mol)

K: reaction K2S + 3 Bi2S3 -> 2 KBi3S5; energy per formula unit of product -25 kJ/mol; change in volume 23.6 %. Rb: reaction Rb2S + 3 Bi2S3 -> 2 RbBi3S5; energy per formula unit of product -15 kJ/mol; change in volume 1.7 %. Cs: reaction Cs2S + 3 Bi2S3 -> 2 CsBi3S5; energy per formula unit of product -76 kJ/mol; change in volume 4.7 %.

* * *

Ternary fluorides from CrF3 and fluorides of the alkali metals (±1.7 kcal/mol)

element	reaction	energy per formula unit of product (kcal/mol)	change in volume (%)
Li	3 LiF + CrF3 ⟶ Li3CrF6	-7	6.8
Na	3 NaF + CrF3 ⟶ Na3CrF6	-21	1.6
K	3 KF + CrF3 ⟶ K3CrF6	-26	3.8
Rb	3 RbF + CrF3 ⟶ Rb3CrF6	-32	1.7

* * *

Ternary fluorides from FeF3 and fluorides of the alkali metals (±7 kJ/mol)

- Li: reaction 3 LiF + FeF3 ⟶ Li3FeF6, reaction energy per formula unit formed -15 kJ/mol
- Na: reaction 3 NaF + FeF3 ⟶ Na3FeF6, reaction energy per formula unit formed -71 kJ/mol
- K: reaction 3 KF + FeF3 ⟶ K3FeF6, reaction energy per formula unit formed -89 kJ/mol
- Rb: reaction 3 RbF + FeF3 ⟶ Rb3FeF6, reaction energy per formula unit formed -118 kJ/mol
- Cs: reaction 3 CsF + FeF3 ⟶ Cs3FeF6, reaction energy per formula unit formed -140 kJ/mol